Crystal structures (computed, ±1.2 kcal/mol per atom)

ZrReCo
Space group Amm2 (No. 38), 24 atoms in the conventional cell
Cell: a = 8.357 Å, b = 5.109 Å, c = 8.781 Å
Zr ×4 at 0.3192 0.5000 0.8304; neighbours 7 Co at 2.88–3.03 Å, 5 Re at 2.97–3.05 Å, 4 Zr at 3.02–3.13 Å
Zr ×4 at 0.1924 0.5000 0.1632; neighbours 5 Co at 2.93–3.00 Å, 7 Re at 2.99–3.02 Å, 4 Zr at 3.11–3.22 Å
Co ×4 at 0.2592 0.5000 0.4967; neighbours 4 Re at 2.45–2.64 Å, 2 Co at 2.53 Å, 6 Zr at 2.97–3.00 Å
Co ×4 at 0.5000 0.7476 0.0924; neighbours 2 Re at 2.50–2.58 Å, 4 Co at 2.53–2.58 Å, 6 Zr at 2.88–3.03 Å
Re ×2 at 0.5000 0.5000 0.3374; neighbours 6 Co at 2.45–2.58 Å, 6 Zr at 2.97–2.99 Å
Re ×4 at 0.0000 0.2514 0.9147; neighbours 4 Re at 2.51–2.57 Å, 2 Co at 2.62 Å, 6 Zr at 2.99–3.05 Å
Re ×2 at 0.0000 0.5000 0.6677; neighbours 4 Re at 2.51–2.57 Å, 2 Co at 2.64 Å, 6 Zr at 3.02 Å
Volume 46.9 Å³ per formula unit, formation energy -22 kcal/mol

---

CoRh3
Space group Pm-3m (No. 221), 4 atoms in the conventional cell
Cell: a = 3.740 Å
Co ×1 at 0.5000 0.5000 0.5000; neighbours 12 Rh at 2.64 Å
Rh ×3 at 0.5000 0.0000 0.0000; neighbours 4 Co at 2.64 Å, 8 Rh at 2.64 Å
Volume 52.3 Å³ per formula unit, formation energy 3 kcal/mol

---

CoRh
Space group R-3m (No. 166), 6 atoms in the conventional cell
Cell: a = 2.624 Å, c = 12.607 Å
Co ×3 at 0.0000 0.0000 0.0000; neighbours 6 Rh at 2.59 Å, 6 Co at 2.62 Å
Rh ×3 at 0.3333 0.6667 0.1667; neighbours 6 Co at 2.59 Å, 6 Rh at 2.62 Å
Volume 25.1 Å³ per formula unit, formation energy 2 kcal/mol

---

Co3Rh
Space group P-6m2 (No. 187), 4 atoms in the conventional cell
Cell: a = 2.574 Å, c = 8.160 Å
Co ×1 at 0.0000 0.0000 0.5000; neighbours 12 Co at 2.46–2.57 Å
Co ×2 at 0.6667 0.3333 0.2591; neighbours 9 Co at 2.46–2.57 Å, 3 Rh at 2.58 Å
Rh ×1 at 0.0000 0.0000 0.0000; neighbours 6 Rh at 2.57 Å, 6 Co at 2.58 Å
Volume 46.8 Å³ per formula unit, formation energy 3 kcal/mol

---

Co2RhS4
Space group Imma (No. 74), 28 atoms in the conventional cell
Cell: a = 6.776 Å, b = 6.886 Å, c = 9.657 Å
Co ×4 at 0.5000 0.7500 0.8734; neighbours 4 S at 2.28–2.30 Å
Co ×4 at 0.7500 0.2500 0.7500; neighbours 6 S at 2.26 Å
Rh ×4 at 0.0000 0.0000 0.0000; neighbours 6 S at 2.34 Å
S ×8 at 0.7675 0.2500 0.9842; neighbours 2 Co at 2.26 Å, 2 Rh at 2.34 Å
S ×8 at 0.5000 0.5290 0.2577; neighbours 3 Co at 2.28–2.30 Å, 1 Rh at 2.35 Å
Volume 112.6 Å³ per formula unit, formation energy -84 kcal/mol

---

CoRhS4
Space group P2_1/c (No. 14), 12 atoms in the conventional cell
Cell: a = 5.628 Å, b = 5.614 Å, c = 5.616 Å, β = 90.01 °
Co ×2 at 0.0000 0.5000 0.5000; neighbours 6 S at 2.34 Å
Rh ×2 at 0.5000 0.5000 0.0000; neighbours 6 S at 2.37–2.39 Å
S ×4 at 0.3873 0.1073 0.8927; neighbours 1 S at 2.12 Å, 1 Co at 2.34 Å, 2 Rh at 2.37 Å
S ×4 at 0.1044 0.8910 0.3901; neighbours 1 S at 2.10 Å, 2 Co at 2.35 Å, 1 Rh at 2.39 Å
Volume 88.7 Å³ per formula unit, formation energy -70 kcal/mol

---

CoRh2S4
Space group Fd-3m (No. 227), 56 atoms in the conventional cell, origin choice 2
Cell: a = 9.825 Å
Co ×8 at 0.6250 0.1250 0.1250; neighbours 4 S at 2.31 Å
Rh ×16 at 0.5000 0.7500 0.2500; neighbours 6 S at 2.35 Å
S ×32 at 0.7608 0.4892 0.4892; neighbours 1 Co at 2.31 Å, 3 Rh at 2.35 Å
Volume 118.6 Å³ per formula unit, formation energy -88 kcal/mol

---

Co8RhS8
Space group Fm-3m (No. 225), 68 atoms in the conventional cell
Cell: a = 9.890 Å
Co ×32 at 0.1261 0.1261 0.8739; neighbours 4 S at 2.12–2.20 Å, 3 Co at 2.49 Å
Rh ×4 at 0.5000 0.0000 0.0000; neighbours 6 S at 2.39 Å
S ×8 at 0.2500 0.2500 0.7500; neighbours 4 Co at 2.12 Å
S ×24 at 0.5000 0.0000 0.2415; neighbours 4 Co at 2.20 Å, 1 Rh at 2.39 Å
Volume 241.8 Å³ per formula unit, formation energy -212 kcal/mol


Crystal structures (±5 kJ/mol per atom)

CoRh2Sb
Space group I4/mmm (No. 139), 8 atoms in the conventional cell
Cell: a = 3.993 Å, c = 7.187 Å
Co ×2 at 0.0000 0.0000 0.0000; neighbours 8 Rh at 2.69 Å, 4 Sb at 2.82 Å
Sb ×2 at 0.5000 0.5000 0.0000; neighbours 8 Rh at 2.69 Å, 4 Co at 2.82 Å
Rh ×4 at 0.0000 0.5000 0.2500; neighbours 4 Co at 2.69 Å, 4 Sb at 2.69 Å, 4 Rh at 2.82 Å
Volume 57.3 Å³ per formula unit, formation energy −104 kJ/mol

Sc2CoRh
Space group Amm2 (No. 38), 8 atoms in the conventional cell
Cell: a = 4.298 Å, b = 3.160 Å, c = 9.806 Å
Sc ×2 at 0.0000 0.0000 0.7701; neighbours 3 Co at 2.62–2.77 Å, 4 Rh at 2.74 Å, 8 Sc at 3.16–3.58 Å
Sc ×2 at 0.5000 0.0000 0.4785; neighbours 3 Rh at 2.65–2.75 Å, 4 Co at 2.73 Å, 8 Sc at 3.16–3.58 Å
Co ×2 at 0.0000 0.5000 0.5376; neighbours 7 Sc at 2.62–2.77 Å, 2 Rh at 2.72 Å, 2 Co at 3.16 Å
Rh ×2 at 0.5000 0.5000 0.7079; neighbours 7 Sc at 2.65–2.75 Å, 2 Co at 2.72 Å, 2 Rh at 3.16 Å
Volume 66.6 Å³ per formula unit, formation energy −191 kJ/mol

CoRh2Sn
Space group I4/mmm (No. 139), 8 atoms in the conventional cell
Cell: a = 4.090 Å, c = 6.905 Å
Co ×2 at 0.5000 0.5000 0.5000; neighbours 8 Rh at 2.68 Å, 6 Sn at 2.89–3.45 Å
Sn ×2 at 0.0000 0.0000 0.5000; neighbours 8 Rh at 2.68 Å, 6 Co at 2.89–3.45 Å
Rh ×4 at 0.5000 0.0000 0.2500; neighbours 4 Sn at 2.68 Å, 4 Co at 2.68 Å, 6 Rh at 2.89–3.45 Å
Volume 57.8 Å³ per formula unit, formation energy −113 kJ/mol